## Crystal structure (calculated, ±0.03 eV/atom)

VPO4
Space group Cmcm (No. 63), 24 atoms in the conventional cell
Cell: a = 5.216 Å, b = 7.751 Å, c = 6.265 Å
V ×4 at 0.5000 0.0000 0.0000
P ×4 at 0.0000 0.8512 0.7500
O ×8 at 0.7559 0.9673 0.7500
O ×8 at 0.0000 0.7447 0.9522
Volume 63.3 Å³ per formula unit, formation energy -2.607 eV/atom